# Relaxed crystal structures (computed, machine-learned potential, ±5 kJ/mol per atom)

SnPtSe
Space group P2_13 (No. 198), 12 atoms in the conventional cell
Cell: a = 6.243 Å
Sn ×4 at 0.8773 0.1227 0.6227; neighbours 7 Se at 2.65–3.51 Å
Pt ×4 at 0.5047 0.4953 0.9953; neighbours 3 Se at 2.57 Å
Se ×4 at 0.1224 0.8776 0.3776; neighbours 3 Pt at 2.57 Å, 7 Sn at 2.65–3.51 Å
Volume 60.8 Å³ per formula unit, formation energy -182 kJ/mol

TlPt2Se3
Space group P-3m1 (No. 164), 12 atoms in the conventional cell
Cell: a = 7.396 Å, c = 5.647 Å
Tl ×2 at 0.3333 0.6667 0.3476; neighbours 9 Se at 3.21–3.76 Å
Pt ×1 at 0.0000 0.0000 0.0000; neighbours 6 Se at 2.51 Å
Pt ×3 at 0.5000 0.0000 0.0000; neighbours 4 Se at 2.47 Å
Se ×6 at 0.1690 0.8310 0.7767; neighbours 3 Pt at 2.47–2.51 Å, 3 Tl at 3.21–3.76 Å
Volume 133.8 Å³ per formula unit, formation energy -245 kJ/mol
Same arrangement of atoms: TlPd2Se3

Y2Pt2Se7
Space group Fd-3m (No. 227), 88 atoms in the conventional cell, origin choice 2
Cell: a = 12.663 Å
Y ×16 at 0.7500 0.0000 0.2500; neighbours 8 Se at 2.74–3.04 Å
Pt ×16 at 0.5000 0.5000 0.0000; neighbours 6 Se at 2.50 Å
Se ×48 at 0.5871 0.8750 0.3750; neighbours 2 Pt at 2.50 Å, 2 Y at 3.04 Å
Se ×8 at 0.3750 0.3750 0.3750; neighbours 4 Y at 2.74 Å
Volume 253.8 Å³ per formula unit, formation energy -1164 kJ/mol
Same arrangement of atoms: Hg2Os2O7, In2Pt2O7, Dy2Ge2O7, Dy2Ti2O7

Pt12Si5
Space group P4/n (No. 85), 68 atoms in the conventional cell, origin choice 2
Cell: a = 13.341 Å, c = 5.530 Å
Si ×8 at 0.9362 0.1338 0.9908; neighbours 9 Pt at 2.40–3.03 Å
Si ×8 at 0.4426 0.1358 0.5762; neighbours 10 Pt at 2.35–3.06 Å
Si ×2 at 0.7500 0.2500 0.5000; neighbours 8 Pt at 2.39–2.55 Å
Si ×2 at 0.7500 0.7500 0.9360; neighbours 8 Pt at 2.42–2.45 Å
Pt ×8 at 0.3976 0.2674 0.3144; neighbours 3 Si at 2.35–2.79 Å, 8 Pt at 2.78–2.86 Å
Pt ×8 at 0.4150 0.4584 0.1013; neighbours 4 Si at 2.41–2.99 Å, 9 Pt at 2.76–3.22 Å
Pt ×8 at 0.8977 0.7863 0.1856; neighbours 4 Si at 2.45–2.65 Å, 8 Pt at 2.78–3.22 Å
Pt ×8 at 0.9031 0.4627 0.4715; neighbours 4 Si at 2.38–3.03 Å, 9 Pt at 2.79–2.96 Å
Pt ×8 at 0.2149 0.9052 0.7555; neighbours 4 Si at 2.44–2.55 Å, 8 Pt at 2.77–3.16 Å
Pt ×8 at 0.2707 0.6044 0.2541; neighbours 4 Si at 2.39–3.06 Å, 8 Pt at 2.77–3.01 Å
Volume 246.1 Å³ per formula unit, formation energy -884 kJ/mol

Pt2Si3
Space group P6_3/mmc (No. 194), 10 atoms in the conventional cell
Cell: a = 3.890 Å, c = 11.966 Å
Si ×4 at 0.3333 0.6667 0.5652; neighbours 4 Pt at 2.41–2.43 Å
Si ×2 at 0.0000 0.0000 0.2500; neighbours 6 Pt at 2.62 Å
Pt ×4 at 0.3333 0.6667 0.3625; neighbours 7 Si at 2.41–2.62 Å, 1 Pt at 2.69 Å
Volume 78.4 Å³ per formula unit, formation energy -218 kJ/mol

PtSi3
Space group P6_3/mmc (No. 194), 8 atoms in the conventional cell
Cell: a = 7.387 Å, c = 2.681 Å
Si ×6 at 0.3372 0.1686 0.7500; neighbours 2 Pt at 2.50 Å, 4 Si at 2.54 Å
Pt ×2 at 0.6667 0.3333 0.2500; neighbours 6 Si at 2.50 Å, 2 Pt at 2.68 Å
Volume 63.3 Å³ per formula unit, formation energy 12 kJ/mol

# Relaxed crystal structure (±0.05 eV per atom)

### Pt3Si
Space group C2/m (No. 12), 16 atoms in the conventional cell
Cell: a = 7.694 Å, b = 7.757 Å, c = 5.373 Å, β = 133.71 °
Si ×4 at 0.2181 0.5000 0.9335; neighbours 9 Pt at 2.34–3.05 Å
Pt ×4 at 0.0000 0.2722 0.5000; neighbours 4 Si at 2.44–3.05 Å, 8 Pt at 2.76–2.83 Å
Pt ×4 at 0.0000 0.1847 0.0000; neighbours 2 Si at 2.41 Å, 9 Pt at 2.77–2.86 Å
Pt ×4 at 0.2141 0.5000 0.3647; neighbours 3 Si at 2.34–3.04 Å, 9 Pt at 2.76–2.89 Å
Volume 57.9 Å³ per formula unit, formation energy -1.87 eV per formula unit